Crystal structures (calculated, machine-learned potential, ±1.2 kcal/mol per atom)

Ga6SnTe10
Space group P3_121 (No. 152), 102 atoms in the conventional cell
Cell: a = 14.370 Å, c = 17.648 Å
Ga ×6 at 0.0100 0.9241 0.4141
Ga ×6 at 0.1433 0.9223 0.5970
Ga ×6 at 0.2557 0.8123 0.0741
Ga ×6 at 0.1150 0.5222 0.9337
Ga ×6 at 0.2494 0.6762 0.2506
Ga ×6 at 0.2520 0.6595 0.7484
Sn ×6 at 0.0814 0.7376 0.8429
Te ×6 at 0.0331 0.8979 0.0637
Te ×3 at 0.2524 0.2524 0.0000
Te ×6 at 0.1470 0.8655 0.4563
Te ×6 at 0.0801 0.6607 0.0071
Te ×6 at 0.0563 0.5216 0.7925
Te ×6 at 0.2111 0.8260 0.2135
Te ×6 at 0.3308 0.9990 0.0005
Te ×6 at 0.1967 0.6315 0.3961
Te ×6 at 0.2322 0.6966 0.6036
Te ×6 at 0.1674 0.5081 0.1634
Te ×3 at 0.0000 0.1598 0.1667
Volume 526.0 Å³ per formula unit, formation energy -157 kcal/mol
Same arrangement of atoms: Al6SnTe10

BaCaSmFeO6
Space group F-43m (No. 216), 40 atoms in the conventional cell
Cell: a = 8.130 Å
Ba ×4 at 0.2500 0.2500 0.2500
Ca ×4 at 0.7500 0.7500 0.7500
Sm ×4 at 0.0000 0.5000 0.5000
Fe ×4 at 0.5000 0.0000 0.0000
O ×24 at 0.0000 0.5000 0.7722
Volume 134.4 Å³ per formula unit, formation energy -598 kcal/mol
Same arrangement of atoms: KSrPrMnO6, KTbEuNbO6, NaEuZrSbO6, NaPrYSbO6

LaCl3O12
Space group R3c (No. 161), 96 atoms in the conventional cell
Cell: a = 8.336 Å, c = 25.678 Å
La ×6 at 0.0000 0.0000 0.0601
Cl ×18 at 0.3091 0.3223 0.1668
O ×18 at 0.7653 0.5810 0.3219
O ×18 at 0.1729 0.2450 0.1254
O ×18 at 0.8202 0.5951 0.1722
O ×18 at 0.2123 0.3191 0.2145
Volume 257.6 Å³ per formula unit, formation energy -223 kcal/mol
Same arrangement of atoms: TmCl3O12, HoCl3O12, DyCl3O12, LuCl3O12

MgRh2Sb
Space group P4/mmm (No. 123), 4 atoms in the conventional cell
Cell: a = 4.207 Å, c = 3.488 Å
Mg ×1 at 0.5000 0.5000 0.5000
Sb ×1 at 0.0000 0.0000 0.5000
Rh ×2 at 0.5000 0.0000 0.0000
Volume 61.7 Å³ per formula unit, formation energy -53 kcal/mol

---

Crystal structures (±0.05 eV per atom)

### Tl3SrO5
Space group Cmcm (No. 63), 36 atoms in the conventional cell
Cell: a = 3.431 Å, b = 11.303 Å, c = 13.771 Å
Sr ×4 at 0.0000 0.0255 0.2500; neighbours 8 O at 2.45–3.12 Å
Tl ×4 at 0.0000 0.5000 0.0000; neighbours 6 O at 2.18–2.44 Å
Tl ×8 at 0.5000 0.2710 0.1111; neighbours 6 O at 2.17–2.42 Å
O ×8 at 0.5000 0.0890 0.6401; neighbours 3 Tl at 2.18–2.37 Å, 2 Sr at 2.63 Å
O ×4 at 0.5000 0.1803 0.2500; neighbours 2 Tl at 2.17 Å, 2 Sr at 2.45 Å
O ×8 at 0.5000 0.3570 0.5449; neighbours 5 Tl at 2.36–2.44 Å, 1 Sr at 3.12 Å
Volume 133.5 Å³ per formula unit, formation energy -11.69 eV per formula unit

---

### MgCu2Rh4S8
Space group Cm (No. 8), 30 atoms in the conventional cell
Cell: a = 12.136 Å, b = 7.057 Å, c = 7.333 Å, β = 126.25 °
Mg ×2 at 0.3243 0.0000 0.0837; neighbours 4 S at 2.26–2.46 Å
Cu ×2 at 0.5729 0.5000 0.7397; neighbours 3 S at 2.21–2.32 Å
Cu ×2 at 0.8768 0.0000 0.1284; neighbours 4 S at 2.35–2.40 Å
Rh ×2 at 0.5126 0.0000 0.0132; neighbours 6 S at 2.35–2.55 Å
Rh ×2 at 0.0090 0.5000 0.5234; neighbours 6 S at 2.33–2.49 Å
Rh ×4 at 0.7591 0.7569 0.5166; neighbours 6 S at 2.34–2.40 Å
S ×2 at 0.7548 0.5000 0.7143; neighbours 1 Mg at 2.31 Å, 1 Cu at 2.32 Å, 3 Rh at 2.34–2.55 Å
S ×2 at 0.7490 0.0000 0.7292; neighbours 3 Rh at 2.36 Å, 1 Cu at 2.37 Å
S ×4 at 0.5143 0.7728 0.2685; neighbours 1 Cu at 2.35 Å, 3 Rh at 2.40–2.49 Å, 1 Mg at 2.46 Å
S ×4 at 0.9966 0.7180 0.7496; neighbours 1 Cu at 2.21 Å, 3 Rh at 2.33–2.39 Å
S ×2 at 0.7506 0.0000 0.2852; neighbours 3 Rh at 2.35–2.37 Å, 1 Cu at 2.40 Å
S ×2 at 0.7587 0.5000 0.3154; neighbours 1 Mg at 2.26 Å, 3 Rh at 2.34–2.46 Å
Volume 253.3 Å³ per formula unit, formation energy -8.46 eV per formula unit

---

### LiMg2
Space group P6_3/mmc (No. 194), 6 atoms in the conventional cell
Cell: a = 3.147 Å, c = 15.131 Å
Li ×2 at 0.3333 0.6667 0.2500; neighbours 6 Mg at 3.07 Å, 6 Li at 3.15 Å
Mg ×4 at 0.6667 0.3333 0.4135; neighbours 3 Li at 3.07 Å, 9 Mg at 3.15–3.19 Å
Volume 64.9 Å³ per formula unit, formation energy -0.08 eV per formula unit
Same arrangement of atoms: Mg2Ti, Mg2Cd, Mg2Y

---

### KBO2
Space group R-3c (No. 167), 72 atoms in the conventional cell
Cell: a = 12.689 Å, c = 7.182 Å
K ×18 at 0.6667 0.7720 0.0833; neighbours 7 O at 2.74–2.81 Å
B ×18 at 0.0000 0.8865 0.2500; neighbours 3 O at 1.31–1.41 Å
O ×18 at 0.4421 0.6667 0.9167; neighbours 2 B at 1.41 Å, 2 K at 2.74 Å
O ×18 at 0.1164 0.6667 0.9167; neighbours 1 B at 1.31 Å, 5 K at 2.78–2.81 Å
Volume 55.6 Å³ per formula unit, formation energy -10.31 eV per formula unit
Same arrangement of atoms: CsBO2, KBS2, RbBO2, RbBS2

---

### BeH4SO4
Space group P1 (No. 1), 20 atoms in the conventional cell
Cell: a = 4.868 Å, b = 6.999 Å, c = 7.120 Å, α = 71.69 °, β = 77.83 °, γ = 73.54 °
Be ×1 at 0.1318 0.6799 0.0362; neighbours 3 O at 1.52–1.63 Å
Be ×1 at 0.7090 0.8202 0.5298; neighbours 3 O at 1.52–1.63 Å
H ×1 at 0.0414 0.5162 0.2786
H ×1 at 0.5186 0.3630 0.3777; neighbours 1 H at 0.74 Å
H ×1 at 0.4768 0.4133 0.4605; neighbours 1 H at 0.74 Å
H ×1 at 0.1222 0.1432 0.5755
H ×1 at 0.0623 0.1620 0.6752
H ×1 at 0.9847 0.4703 0.2158
H ×1 at 0.6093 0.0108 0.6766
H ×1 at 0.7037 0.9187 0.7402
S ×1 at 0.8985 0.9813 0.2390; neighbours 4 O at 1.41–1.52 Å
S ×1 at 0.4471 0.5189 0.8383; neighbours 4 O at 1.41–1.52 Å
O ×1 at 0.5890 0.9917 0.3336; neighbours 1 S at 1.51 Å, 1 Be at 1.62 Å
O ×1 at 0.9530 0.8866 0.0697; neighbours 1 S at 1.49 Å, 1 Be at 1.52 Å
O ×1 at 0.9835 0.1705 0.1776; neighbours 1 S at 1.41 Å
O ×1 at 0.5898 0.6325 0.6476; neighbours 1 S at 1.48 Å, 1 Be at 1.52 Å
O ×1 at 0.0343 0.8185 0.4129; neighbours 1 S at 1.52 Å, 1 Be at 1.63 Å
O ×1 at 0.4815 0.5951 0.0066; neighbours 1 S at 1.51 Å, 1 Be at 1.63 Å
O ×1 at 0.1231 0.6038 0.8464; neighbours 1 S at 1.52 Å, 1 Be at 1.61 Å
O ×1 at 0.5406 0.3036 0.8624; neighbours 1 S at 1.41 Å
Volume 109.4 Å³ per formula unit, formation energy -10.87 eV per formula unit

---

### BaP2O6
Space group P2_1/c (No. 14), 36 atoms in the conventional cell
Cell: a = 7.459 Å, b = 6.889 Å, c = 11.704 Å, β = 124.72 °
Ba ×4 at 0.6818 0.0961 0.8226; neighbours 10 O at 2.67–3.32 Å
P ×4 at 0.0422 0.1072 0.6634; neighbours 4 O at 1.48–1.63 Å
P ×4 at 0.2941 0.2059 0.4224; neighbours 4 O at 1.48–1.60 Å
O ×4 at 0.3874 0.2242 0.0652; neighbours 1 P at 1.48 Å, 2 Ba at 2.76–2.81 Å
O ×4 at 0.7904 0.0297 0.3183; neighbours 1 P at 1.48 Å, 2 Ba at 2.71–3.04 Å
O ×4 at 0.8146 0.4971 0.1016; neighbours 2 P at 1.59 Å, 1 Ba at 3.32 Å
O ×4 at 0.0915 0.1588 0.8150; neighbours 2 P at 1.60–1.63 Å, 1 Ba at 3.14 Å
O ×4 at 0.5632 0.8134 0.6280; neighbours 1 P at 1.49 Å, 2 Ba at 2.67–2.73 Å
O ×4 at 0.9998 0.7927 0.9128; neighbours 1 P at 1.49 Å, 2 Ba at 2.73–2.87 Å
Volume 123.6 Å³ per formula unit, formation energy -25.85 eV per formula unit